# Crystal structure (calculated, from a machine-learned potential, ±0.7 kcal/mol per atom)

Li2NiF4
Space group Imma (No. 74), 28 atoms in the conventional cell
Cell: a = 5.743 Å, b = 5.920 Å, c = 8.209 Å
Li ×4 at 0.5000 0.7500 0.3642; neighbours 4 F at 1.88–1.90 Å
Li ×4 at 0.7500 0.2500 0.2500; neighbours 6 F at 2.00–2.03 Å
Ni ×4 at 0.0000 0.5000 0.5000; neighbours 6 F at 1.97–2.01 Å
F ×8 at 0.2355 0.7500 0.5026; neighbours 2 Li at 1.90–2.03 Å, 2 Ni at 2.01 Å
F ×8 at 0.0000 0.9839 0.7391; neighbours 3 Li at 1.88–2.00 Å, 1 Ni at 1.97 Å
Volume 69.8 Å³ per formula unit, formation energy -453 kcal/mol

---

# Crystal structure (±3 kJ/mol per atom)

SnN2F6
Space group P1 (No. 1), 9 atoms in the conventional cell
Cell: a = 3.262 Å, b = 7.081 Å, c = 7.488 Å, α = 111.89 °, β = 102.37 °, γ = 103.15 °
Sn ×1 at 0.1123 0.0001 0.8889
N ×1 at 0.5529 0.5887 0.2137
N ×1 at 0.6536 0.4114 0.5645
F ×1 at 0.0844 0.8178 0.0156
F ×1 at 0.1394 0.1821 0.7619
F ×1 at 0.4849 0.2084 0.4248
F ×1 at 0.7758 0.1608 0.0597
F ×1 at 0.7482 0.7913 0.3529
F ×1 at 0.4486 0.8395 0.7180
Volume 147.5 Å³ per formula unit, formation energy -734 kJ/mol